Crystal structures (computed, ±0.05 eV per atom)

La2MnVO6
Space group P2_1/c (No. 14), 20 atoms in the conventional cell
Cell: a = 5.549 Å, b = 5.609 Å, c = 9.665 Å, β = 124.83 °
La ×4 at 0.2599 0.4560 0.7522; neighbours 11 O at 2.38–3.41 Å
Mn ×2 at 0.5000 0.5000 0.5000; neighbours 6 O at 2.10–2.17 Å
V ×2 at 0.0000 0.0000 0.5000; neighbours 6 O at 1.89–1.97 Å
O ×4 at 0.8425 0.9782 0.2591; neighbours 1 V at 1.97 Å, 1 Mn at 2.11 Å, 4 La at 2.38–3.22 Å
O ×4 at 0.3282 0.3017 0.0447; neighbours 1 V at 1.96 Å, 1 Mn at 2.10 Å, 3 La at 2.41–2.77 Å
O ×4 at 0.2324 0.7265 0.5438; neighbours 1 V at 1.89 Å, 1 Mn at 2.17 Å, 4 La at 2.46–3.41 Å
Volume 123.5 Å³ per formula unit, formation energy -31.42 eV per formula unit

AgFeAsN6S4
Space group P1 (No. 1), 26 atoms in the conventional cell
Cell: a = 6.493 Å, b = 8.724 Å, c = 9.824 Å, α = 96.85 °, β = 95.38 °, γ = 111.05 °
Fe ×1 at 0.7676 0.7817 0.6767; neighbours 3 N at 2.00–2.13 Å, 2 S at 2.35–2.41 Å
Fe ×1 at 0.1616 0.3777 0.9349; neighbours 3 N at 1.94–2.23 Å, 2 S at 2.35–2.38 Å
Ag ×1 at 0.8609 0.5031 0.4159; neighbours 2 N at 2.14–2.76 Å, 3 S at 2.33–2.38 Å
Ag ×1 at 0.6110 0.1011 0.0818; neighbours 4 S at 2.42–3.11 Å
As ×1 at 0.3173 0.4528 0.4822; neighbours 4 S at 2.16–2.18 Å
As ×1 at 0.0805 0.0318 0.0080; neighbours 4 S at 2.11–2.23 Å
S ×1 at 0.9702 0.2860 0.4640; neighbours 1 As at 2.18 Å, 1 Ag at 2.33 Å
S ×1 at 0.0154 0.2444 0.1178; neighbours 1 As at 2.23 Å, 1 Fe at 2.35 Å, 1 Ag at 2.44 Å
S ×1 at 0.4726 0.5362 0.6966; neighbours 1 As at 2.17 Å, 1 Fe at 2.35 Å
S ×1 at 0.2537 0.9243 0.1342; neighbours 1 As at 2.11 Å, 1 Ag at 2.42 Å
S ×1 at 0.2419 0.6478 0.3967; neighbours 1 As at 2.17 Å, 1 Ag at 2.38 Å
S ×1 at 0.7485 0.8549 0.9184; neighbours 1 As at 2.18 Å, 1 Fe at 2.41 Å, 1 Ag at 2.97 Å
S ×1 at 0.4832 0.3115 0.3746; neighbours 1 As at 2.16 Å, 1 Ag at 2.38 Å
S ×1 at 0.2842 0.1597 0.8600; neighbours 1 As at 2.19 Å, 1 Fe at 2.38 Å, 1 Ag at 3.11 Å
N ×1 at 0.7530 0.9953 0.6307; neighbours 1 N at 1.18 Å, 1 Fe at 2.00 Å
N ×1 at 0.7763 0.5167 0.1375; neighbours 1 N at 1.15 Å, 1 Ag at 2.76 Å
N ×1 at 0.0828 0.5743 0.8898; neighbours 1 N at 1.15 Å, 1 Fe at 2.04 Å
N ×1 at 0.7715 0.8872 0.2936; neighbours 1 N at 1.14 Å
N ×1 at 0.7723 0.7152 0.4621; neighbours 1 N at 1.23 Å, 1 Fe at 2.13 Å, 1 Ag at 2.14 Å
N ×1 at 0.0429 0.7324 0.7205; neighbours 1 N at 1.18 Å, 1 Fe at 2.00 Å
N ×1 at 0.4462 0.5342 0.0338; neighbours 1 N at 1.20 Å, 1 Fe at 1.94 Å
N ×1 at 0.8429 0.2388 0.7919; neighbours 1 N at 1.16 Å, 1 Fe at 2.23 Å
N ×1 at 0.7737 0.8045 0.3741; neighbours 2 N at 1.14–1.23 Å
N ×1 at 0.0607 0.6500 0.8047; neighbours 2 N at 1.15–1.18 Å
N ×1 at 0.6120 0.5215 0.0859; neighbours 2 N at 1.15–1.20 Å
N ×1 at 0.7973 0.1171 0.7136; neighbours 2 N at 1.16–1.18 Å
Volume 255.0 Å³ per formula unit, formation energy 5.94 eV per formula unit

ZnFe2O4
Space group P3m1 (No. 156), 84 atoms in the conventional cell
Cell: a = 5.939 Å, c = 29.075 Å
Zn ×1 at 0.3333 0.6667 0.9775; neighbours 4 O at 1.95–2.00 Å
Zn ×1 at 0.6667 0.3333 0.9992; neighbours 6 O at 2.05–2.12 Å
Zn ×1 at 0.6667 0.3333 0.8106; neighbours 4 O at 1.95–1.99 Å
Zn ×1 at 0.0000 0.0000 0.8324; neighbours 6 O at 2.06–2.11 Å
Zn ×1 at 0.0000 0.0000 0.6456; neighbours 4 O at 1.96 Å
Zn ×1 at 0.3333 0.6667 0.4794; neighbours 4 O at 1.97 Å
Zn ×1 at 0.6667 0.3333 0.6887; neighbours 4 O at 1.98–1.99 Å
Zn ×1 at 0.6667 0.3333 0.3126; neighbours 4 O at 1.97 Å
Zn ×1 at 0.0000 0.0000 0.5211; neighbours 4 O at 1.97 Å
Zn ×1 at 0.0000 0.0000 0.1458; neighbours 4 O at 1.97 Å
Zn ×1 at 0.3333 0.6667 0.3543; neighbours 4 O at 1.97 Å
Zn ×1 at 0.6667 0.3333 0.1872; neighbours 4 O at 1.97–1.99 Å
Fe ×3 at 0.8309 0.1691 0.9167; neighbours 6 O at 1.98–2.07 Å
Fe ×3 at 0.1648 0.8352 0.7503; neighbours 6 O at 1.97–2.09 Å
Fe ×1 at 0.3333 0.6667 0.8556; neighbours 4 O at 1.90 Å
Fe ×1 at 0.3333 0.6667 0.6671; neighbours 6 O at 2.00–2.02 Å
Fe ×3 at 0.5000 0.5000 0.5836; neighbours 6 O at 2.01 Å
Fe ×1 at 0.6667 0.3333 0.5002; neighbours 6 O at 2.01 Å
Fe ×3 at 0.8333 0.1667 0.4168; neighbours 6 O at 2.01 Å
Fe ×3 at 0.6669 0.8334 0.2501; neighbours 6 O at 2.01 Å
Fe ×1 at 0.0000 0.0000 0.3335; neighbours 6 O at 2.01 Å
Fe ×1 at 0.3333 0.6667 0.1670; neighbours 6 O at 2.01 Å
Fe ×3 at 0.4992 0.5008 0.0832; neighbours 6 O at 2.01–2.03 Å
Fe ×1 at 0.0000 0.0000 0.0211; neighbours 4 O at 1.89 Å
O ×3 at 0.5117 0.4883 0.9547; neighbours 2 Zn at 1.95–2.05 Å, 2 Fe at 1.98 Å
O ×1 at 0.6667 0.3333 0.8790; neighbours 1 Zn at 1.99 Å, 3 Fe at 2.01 Å
O ×3 at 0.8444 0.1556 0.7876; neighbours 2 Zn at 1.95–2.06 Å, 2 Fe at 1.97 Å
O ×3 at 0.6803 0.8402 0.8781; neighbours 3 Fe at 1.90–2.03 Å, 1 Zn at 2.11 Å
O ×1 at 0.0000 0.0000 0.9554; neighbours 4 Fe at 1.91–2.07 Å
O ×1 at 0.0000 0.0000 0.7128; neighbours 1 Zn at 1.96 Å, 3 Fe at 2.02 Å
O ×3 at 0.1807 0.8193 0.6231; neighbours 1 Zn at 1.97 Å, 3 Fe at 2.01–2.02 Å
O ×3 at 0.0310 0.5155 0.7103; neighbours 1 Zn at 1.98 Å, 3 Fe at 2.00–2.02 Å
O ×1 at 0.3333 0.6667 0.7902; neighbours 4 Fe at 1.90–2.09 Å
O ×1 at 0.3333 0.6667 0.5470; neighbours 1 Zn at 1.97 Å, 3 Fe at 2.02 Å
O ×3 at 0.5140 0.4860 0.4566; neighbours 1 Zn at 1.97 Å, 3 Fe at 2.01 Å
O ×3 at 0.3616 0.1808 0.5435; neighbours 1 Zn at 1.97 Å, 3 Fe at 2.01 Å
O ×1 at 0.6667 0.3333 0.6202; neighbours 1 Zn at 1.99 Å, 3 Fe at 2.02 Å
O ×1 at 0.6667 0.3333 0.3803; neighbours 1 Zn at 1.97 Å, 3 Fe at 2.02 Å
O ×3 at 0.8473 0.1527 0.2899; neighbours 1 Zn at 1.97 Å, 3 Fe at 2.01 Å
O ×3 at 0.6947 0.8473 0.3767; neighbours 1 Zn at 1.97 Å, 3 Fe at 2.01 Å
O ×1 at 0.0000 0.0000 0.4532; neighbours 1 Zn at 1.98 Å, 3 Fe at 2.01 Å
O ×1 at 0.0000 0.0000 0.2135; neighbours 1 Zn at 1.97 Å, 3 Fe at 2.02 Å
O ×3 at 0.1812 0.8188 0.1233; neighbours 1 Zn at 1.98 Å, 3 Fe at 2.01 Å
O ×3 at 0.0273 0.5137 0.2100; neighbours 1 Zn at 1.97 Å, 3 Fe at 2.01 Å
O ×1 at 0.3333 0.6667 0.2864; neighbours 1 Zn at 1.98 Å, 3 Fe at 2.01 Å
O ×1 at 0.3333 0.6667 0.0463; neighbours 1 Zn at 2.00 Å, 3 Fe at 2.01 Å
O ×3 at 0.3434 0.1717 0.0446; neighbours 3 Fe at 1.89–2.03 Å, 1 Zn at 2.12 Å
O ×1 at 0.6667 0.3333 0.1187; neighbours 1 Zn at 1.99 Å, 3 Fe at 2.01 Å
Volume 74.0 Å³ per formula unit, formation energy -12.31 eV per formula unit
Same arrangement of atoms: CdEr2Se4

Na21Mg10Nb2P15S3O72
Space group P1 (No. 1), 123 atoms in the conventional cell
Cell: a = 8.863 Å, b = 8.863 Å, c = 21.313 Å, α = 90.03 °, β = 90.11 °, γ = 120.00 °
Na: neighbours 6 to 9 O at 2.27–3.04 Å
Mg: neighbours 6 O at 1.97–2.38 Å
Nb: neighbours 6 O at 1.92–1.99 Å
P: neighbours 4 O at 1.50–1.62 Å
S: neighbours 4 O at 1.44–1.49 Å
O: neighbours 0 to 1 P at 1.50–1.62 Å, 0 to 1 Mg at 1.97–2.38 Å, 1 to 3 Na at 2.27–3.04 Å, 0 to 1 S at 1.44–1.49 Å, 0 to 1 Nb at 1.92–1.99 Å
Volume 1450.1 Å³ per formula unit, formation energy -325.10 eV per formula unit

EuRe2O8
Space group P-3m1 (No. 164), 11 atoms in the conventional cell
Cell: a = 6.565 Å, c = 4.910 Å
Eu ×1 at 0.0000 0.0000 0.5000; neighbours 6 O at 2.48 Å
Re ×2 at 0.3333 0.6667 0.8625; neighbours 4 O at 1.71–1.74 Å
O ×6 at 0.1880 0.8120 0.7549; neighbours 1 Re at 1.74 Å, 1 Eu at 2.48 Å
O ×2 at 0.3333 0.6667 0.2112; neighbours 1 Re at 1.71 Å
Volume 183.3 Å³ per formula unit, formation energy -22.14 eV per formula unit

SrCaEuSeO6
Space group F-43m (No. 216), 40 atoms in the conventional cell
Cell: a = 7.961 Å
Sr ×4 at 0.0000 0.5000 0.0000; neighbours 12 O at 2.82 Å
Ca ×4 at 0.7500 0.2500 0.7500; neighbours 6 O at 2.20 Å
Eu ×4 at 0.5000 0.5000 0.0000; neighbours 12 O at 2.82 Å
Se ×4 at 0.7500 0.2500 0.2500; neighbours 6 O at 1.78 Å
O ×24 at 0.9736 0.7500 0.7500; neighbours 1 Se at 1.78 Å, 1 Ca at 2.20 Å, 2 Eu at 2.82 Å, 2 Sr at 2.82 Å
Volume 126.1 Å³ per formula unit, formation energy -24.69 eV per formula unit
Same arrangement of atoms: NaSrTbFeO6, KSrPrSeO6, KSrSmSeO6, SrEuBiSbO6

NiMnP2O7
Space group C2 (No. 5), 22 atoms in the conventional cell
Cell: a = 6.496 Å, b = 8.337 Å, c = 4.477 Å, β = 102.45 °
Mn ×2 at 0.0000 0.4138 0.5000; neighbours 6 O at 2.11–2.41 Å
Ni ×2 at 0.0000 0.0352 0.5000; neighbours 6 O at 2.05–2.10 Å
P ×4 at 0.7165 0.2116 0.9093; neighbours 4 O at 1.51–1.58 Å
O ×2 at 0.5000 0.1697 0.0000; neighbours 2 P at 1.58 Å
O ×4 at 0.7040 0.3677 0.7356; neighbours 1 P at 1.51 Å, 1 Ni at 2.05 Å, 1 Mn at 2.41 Å
O ×4 at 0.7463 0.0667 0.7147; neighbours 1 P at 1.53 Å, 1 Ni at 2.10 Å, 1 Mn at 2.11 Å
O ×4 at 0.1260 0.2193 0.7865; neighbours 1 P at 1.52 Å, 1 Ni at 2.05 Å, 1 Mn at 2.12 Å
Volume 118.4 Å³ per formula unit, formation energy -25.64 eV per formula unit

PrEr3Mn8
Space group P3m1 (No. 156), 12 atoms in the conventional cell
Cell: a = 5.435 Å, c = 8.641 Å
Pr ×1 at 0.3333 0.6667 0.5628; neighbours 12 Mn at 3.16–3.19 Å, 4 Er at 3.26–3.32 Å
Er ×1 at 0.0000 0.0000 0.4359; neighbours 12 Mn at 3.17 Å, 1 Er at 3.23 Å, 3 Pr at 3.32 Å
Er ×1 at 0.0000 0.0000 0.0625; neighbours 12 Mn at 3.08–3.18 Å, 4 Er at 3.23–3.31 Å
Er ×1 at 0.3333 0.6667 0.9397; neighbours 12 Mn at 3.07–3.18 Å, 1 Pr at 3.26 Å, 3 Er at 3.31 Å
Mn ×1 at 0.6667 0.3333 0.4986; neighbours 6 Mn at 2.69–2.72 Å, 3 Er at 3.18 Å, 3 Pr at 3.19 Å
Mn ×1 at 0.6667 0.3333 0.9995; neighbours 6 Mn at 2.63 Å, 6 Er at 3.18 Å
Mn ×3 at 0.8338 0.6677 0.7551; neighbours 6 Mn at 2.63–2.73 Å, 4 Er at 3.08–3.17 Å, 2 Pr at 3.19 Å
Mn ×3 at 0.5004 0.0008 0.2452; neighbours 6 Mn at 2.64–2.72 Å, 5 Er at 3.07–3.18 Å, 1 Pr at 3.16 Å
Volume 221.1 Å³ per formula unit, formation energy -0.16 eV per formula unit
Same arrangement of atoms: Mg3ScZn8, Hf3TaFe8, Ta3Mn8Si, NdZr3Mn8